# Crystal structures (calculated, ±1.5 kcal/mol per atom)

### BClF6
Space group P2_1/c (No. 14), 32 atoms in the conventional cell
Cell: a = 5.559 Å, b = 8.757 Å, c = 9.687 Å, β = 116.03 °
B ×4 at 0.4325 0.4983 0.1835
Cl ×4 at 0.1641 0.7237 0.8825
F ×4 at 0.0671 0.6500 0.4603
F ×4 at 0.9799 0.7282 0.2136
F ×4 at 0.3587 0.0119 0.8009
F ×4 at 0.7058 0.0445 0.7371
F ×4 at 0.2787 0.0933 0.5605
F ×4 at 0.4118 0.8477 0.6339
Volume 105.9 Å³ per formula unit, formation energy -338 kcal/mol

---

### OsTe7O5F32
Space group P-1 (No. 2), 90 atoms in the conventional cell
Cell: a = 10.144 Å, b = 10.203 Å, c = 14.674 Å, α = 78.08 °, β = 78.19 °, γ = 72.15 °
Te ×2 at 0.3414 0.8727 0.1010
Te ×2 at 0.6899 0.5229 0.0965
Te ×2 at 0.9719 0.7960 0.0478
Te ×2 at 0.6033 0.7151 0.3853
Te ×2 at 0.4840 0.2169 0.2889
Te ×2 at 0.0034 0.2211 0.2780
Te ×2 at 0.1116 0.7219 0.3918
Os ×2 at 0.2866 0.9765 0.3741
O ×2 at 0.2547 0.9988 0.4852
O ×2 at 0.4110 0.7904 0.3842
O ×2 at 0.4508 0.0441 0.3336
O ×2 at 0.1758 0.1563 0.3196
O ×2 at 0.1320 0.9011 0.3769
F ×2 at 0.3223 0.9498 0.2342
F ×2 at 0.7889 0.6301 0.3891
F ×2 at 0.6177 0.8450 0.4500
F ×2 at 0.6016 0.5803 0.3198
F ×2 at 0.5648 0.6043 0.4961
F ×2 at 0.6542 0.8158 0.2719
F ×2 at 0.3303 0.3132 0.3618
F ×2 at 0.5888 0.1892 0.3827
F ×2 at 0.6436 0.1362 0.2140
F ×2 at 0.5288 0.3838 0.2471
F ×2 at 0.3870 0.2590 0.1898
F ×2 at 0.0234 0.0729 0.2180
F ×2 at 0.8327 0.2964 0.2350
F ×2 at 0.9662 0.3809 0.3273
F ×2 at 0.0800 0.3062 0.1659
F ×2 at 0.9074 0.1430 0.3844
F ×2 at 0.2588 0.6700 0.2974
F ×2 at 0.2246 0.6493 0.4829
F ×2 at 0.9599 0.7662 0.4836
F ×2 at 0.9935 0.7866 0.3034
F ×2 at 0.0840 0.5508 0.4036
F ×2 at 0.3892 0.8534 0.9751
F ×2 at 0.2682 0.0623 0.0622
F ×2 at 0.5146 0.8975 0.0948
F ×2 at 0.8657 0.4091 0.0379
F ×2 at 0.6938 0.6387 0.9838
F ×2 at 0.4918 0.6413 0.1175
F ×2 at 0.6135 0.4097 0.0543
F ×2 at 0.0824 0.6783 0.1320
F ×2 at 0.8595 0.9065 0.1327
F ×2 at 0.8510 0.6746 0.0992
F ×2 at 0.1039 0.9073 0.0447
Volume 699.1 Å³ per formula unit, formation energy -1998 kcal/mol

---

### KAc3
Space group Fm-3m (No. 225), 16 atoms in the conventional cell
Cell: a = 9.043 Å
K ×4 at 0.5000 0.0000 0.0000
Ac ×8 at 0.7500 0.2500 0.2500
Ac ×4 at 0.0000 0.0000 0.0000
Volume 184.9 Å³ per formula unit, formation energy 32 kcal/mol
Same arrangement of atoms: MgCd3, Na3Bi, Ta3Pt, Yb3Nd

---

### UCo
Space group I2_13 (No. 199), 16 atoms in the conventional cell
Cell: a = 6.316 Å
U ×8 at 0.9643 0.4643 0.0357
Co ×8 at 0.7027 0.2027 0.2973
Volume 31.5 Å³ per formula unit, formation energy -11 kcal/mol

---

### Li16Nb2N8O
Space group R-3 (No. 148), 81 atoms in the conventional cell
Cell: a = 5.934 Å, c = 25.266 Å
Li ×6 at 0.0000 0.0000 0.4170
Li ×6 at 0.6667 0.3333 0.4108
Li ×18 at 0.6996 0.6729 0.3569
Li ×18 at 0.9457 0.6438 0.4751
Nb ×6 at 0.3333 0.6667 0.4172
N ×6 at 0.3333 0.6667 0.3399
N ×18 at 0.0223 0.3544 0.4421
O ×3 at 0.3333 0.6667 0.6667
Volume 256.8 Å³ per formula unit, formation energy -603 kcal/mol
Same arrangement of atoms: Li16Ta2N8O

---

### Gd2Ni2Al
Space group Immm (No. 71), 10 atoms in the conventional cell
Cell: a = 4.164 Å, b = 5.405 Å, c = 8.479 Å
Gd ×4 at 0.0000 0.5000 0.7990
Al ×2 at 0.0000 0.0000 0.0000
Ni ×4 at 0.5000 0.7373 0.0000
Volume 95.4 Å³ per formula unit, formation energy -58 kcal/mol

---

### Tb24Fe3CoBi8
Space group Pmm2 (No. 25), 36 atoms in the conventional cell
Cell: a = 4.119 Å, b = 28.672 Å, c = 8.277 Å
Tb ×2 at 0.0000 0.1915 0.6290
Tb ×2 at 0.0000 0.4415 0.1290
Tb ×2 at 0.0000 0.6915 0.6292
Tb ×2 at 0.0000 0.9416 0.1280
Tb ×2 at 0.5000 0.2501 0.9106
Tb ×1 at 0.5000 0.5000 0.4107
Tb ×1 at 0.5000 0.0000 0.4111
Tb ×2 at 0.5000 0.1506 0.3124
Tb ×2 at 0.5000 0.4004 0.8122
Tb ×2 at 0.5000 0.6503 0.3123
Tb ×2 at 0.5000 0.8999 0.8108
Tb ×1 at 0.0000 0.0000 0.7772
Tb ×2 at 0.0000 0.2502 0.2770
Tb ×1 at 0.0000 0.5000 0.7771
Fe ×2 at 0.5000 0.2501 0.5116
Fe ×1 at 0.5000 0.5000 0.0117
Co ×1 at 0.5000 0.0000 0.0116
Bi ×2 at 0.0000 0.1667 0.0119
Bi ×2 at 0.0000 0.4168 0.5117
Bi ×2 at 0.0000 0.6668 0.0118
Bi ×2 at 0.0000 0.9169 0.5109
Volume 977.5 Å³ per formula unit, formation energy -464 kcal/mol

---

### Mo12Al3Si
Space group Pmmm (No. 47), 16 atoms in the conventional cell
Cell: a = 4.923 Å, b = 4.924 Å, c = 9.844 Å
Al ×2 at 0.0000 0.5000 0.7497
Al ×1 at 0.5000 0.0000 0.5000
Si ×1 at 0.5000 0.0000 0.0000
Mo ×2 at 0.0000 0.0000 0.8759
Mo ×2 at 0.0000 0.0000 0.3749
Mo ×2 at 0.2504 0.5000 0.5000
Mo ×2 at 0.2511 0.5000 0.0000
Mo ×4 at 0.5000 0.7509 0.7524
Volume 238.6 Å³ per formula unit, formation energy -89 kcal/mol